# Crystal structures (computed, from a machine-learned potential, ±0.03 eV/atom)

LiCdPO4
Space group Pna2_1 (No. 33), 28 atoms in the conventional cell
Cell: a = 10.670 Å, b = 4.771 Å, c = 6.252 Å
Li ×4 at 0.9946 0.5228 0.0132; neighbours 6 O at 2.08–2.48 Å
Cd ×4 at 0.2170 0.9540 0.2515; neighbours 6 O at 2.21–2.36 Å
P ×4 at 0.5876 0.6061 0.7479; neighbours 4 O at 1.52–1.55 Å
O ×4 at 0.5459 0.2718 0.2498; neighbours 1 P at 1.54 Å, 2 Li at 2.08–2.11 Å, 1 Cd at 2.25 Å
O ×4 at 0.5918 0.2880 0.7430; neighbours 1 P at 1.52 Å, 2 Li at 2.12–2.48 Å, 1 Cd at 2.35 Å
O ×4 at 0.8454 0.2341 0.4458; neighbours 1 P at 1.55 Å, 1 Li at 2.11 Å, 2 Cd at 2.21–2.36 Å
O ×4 at 0.3454 0.2583 0.0528; neighbours 1 P at 1.55 Å, 1 Li at 2.10 Å, 2 Cd at 2.21–2.35 Å
Volume 79.6 Å³ per formula unit, formation energy -2.368 eV/atom

Li2CdP4O12
Space group Pnma (No. 62), 76 atoms in the conventional cell
Cell: a = 9.441 Å, b = 9.383 Å, c = 10.066 Å
Li ×8 at 0.4972 0.6063 0.1709; neighbours 5 O at 1.99–2.47 Å
Cd ×4 at 0.4871 0.7500 0.8094; neighbours 6 O at 2.18–2.33 Å
P ×4 at 0.3075 0.2500 0.6011; neighbours 4 O at 1.48–1.60 Å
P ×8 at 0.7952 0.0319 0.1125; neighbours 4 O at 1.49–1.59 Å
P ×4 at 0.2294 0.2500 0.0138; neighbours 4 O at 1.47–1.58 Å
O ×8 at 0.8344 0.8750 0.0730; neighbours 2 P at 1.57 Å
O ×4 at 0.6127 0.7500 0.9957; neighbours 1 P at 1.49 Å, 1 Cd at 2.22 Å, 2 Li at 2.47 Å
O ×8 at 0.8847 0.0615 0.2311; neighbours 1 P at 1.49 Å, 1 Li at 2.14 Å, 1 Cd at 2.28 Å
O ×8 at 0.3616 0.9506 0.8796; neighbours 1 P at 1.49 Å, 1 Li at 2.04 Å, 1 Cd at 2.33 Å
O ×4 at 0.9015 0.2500 0.7813; neighbours 1 P at 1.48 Å, 2 Li at 1.99 Å
O ×8 at 0.8552 0.3819 0.9887; neighbours 2 P at 1.59 Å
O ×4 at 0.1635 0.2500 0.1458; neighbours 1 P at 1.47 Å, 1 Cd at 2.18 Å
O ×4 at 0.6517 0.2500 0.8806; neighbours 1 P at 1.48 Å, 2 Li at 2.02 Å
Volume 222.9 Å³ per formula unit, formation energy -2.446 eV/atom

Li2CdSiO4
Space group Pnma (No. 62), 32 atoms in the conventional cell
Cell: a = 10.633 Å, b = 6.454 Å, c = 5.077 Å
Li ×8 at 0.4124 0.5002 0.3275; neighbours 4 O at 1.92–1.99 Å
Cd ×4 at 0.6622 0.2500 0.1727; neighbours 4 O at 2.15–2.22 Å
Si ×4 at 0.6578 0.7500 0.1666; neighbours 4 O at 1.63–1.65 Å
O ×8 at 0.5895 0.5459 0.2905; neighbours 1 Si at 1.63 Å, 2 Li at 1.92–1.96 Å, 1 Cd at 2.15 Å
O ×4 at 0.1457 0.7500 0.6539; neighbours 1 Si at 1.63 Å, 2 Li at 1.94 Å, 1 Cd at 2.22 Å
O ×4 at 0.8083 0.7500 0.2430; neighbours 1 Si at 1.65 Å, 2 Li at 1.99 Å, 1 Cd at 2.20 Å
Volume 87.1 Å³ per formula unit, formation energy -2.505 eV/atom

LiCd4Tc4O12
Space group P1 (No. 1), 21 atoms in the conventional cell
Cell: a = 5.324 Å, b = 5.625 Å, c = 7.743 Å, α = 91.66 °, β = 90.27 °, γ = 90.01 °
Li ×1 at 0.8600 0.7725 0.8413; neighbours 4 O at 1.80–1.94 Å
Cd ×1 at 0.4607 0.5496 0.7532; neighbours 6 O at 2.20–2.52 Å
Cd ×1 at 0.0380 0.0995 0.7240; neighbours 7 O at 2.24–2.59 Å
Cd ×1 at 0.5191 0.4424 0.2533; neighbours 6 O at 2.22–2.54 Å
Cd ×1 at 0.9830 0.9432 0.2506; neighbours 6 O at 2.21–2.54 Å
Tc ×1 at 0.0006 0.4762 0.0137; neighbours 6 O at 1.98–2.12 Å
Tc ×1 at 0.5052 0.0000 0.4988; neighbours 6 O at 2.00–2.06 Å
Tc ×1 at 0.9979 0.5079 0.4976; neighbours 6 O at 2.00–2.09 Å
Tc ×1 at 0.4916 0.9932 0.0041; neighbours 6 O at 2.00–2.09 Å
O ×1 at 0.1866 0.7857 0.9400; neighbours 1 Li at 1.90 Å, 2 Tc at 2.05–2.10 Å, 2 Cd at 2.43–2.59 Å
O ×1 at 0.3081 0.3064 0.5520; neighbours 2 Tc at 2.05 Å, 2 Cd at 2.20–2.30 Å
O ×1 at 0.8068 0.2026 0.4443; neighbours 2 Tc at 2.02 Å, 3 Cd at 2.27–2.57 Å
O ×1 at 0.6957 0.6940 0.0548; neighbours 1 Li at 1.94 Å, 2 Tc at 2.05 Å, 2 Cd at 2.32–2.54 Å
O ×1 at 0.7952 0.1923 0.0646; neighbours 2 Tc at 1.99–2.01 Å, 2 Cd at 2.27–2.49 Å
O ×1 at 0.6993 0.7057 0.4393; neighbours 2 Tc at 2.00 Å, 2 Cd at 2.25–2.52 Å
O ×1 at 0.1980 0.8045 0.5592; neighbours 2 Tc at 2.02 Å, 2 Cd at 2.24–2.52 Å
O ×1 at 0.2971 0.2817 0.9413; neighbours 2 Tc at 1.99 Å, 2 Cd at 2.30–2.38 Å
O ×1 at 0.6223 0.9614 0.7508; neighbours 1 Li at 1.80 Å, 2 Tc at 2.06–2.09 Å, 2 Cd at 2.36–2.47 Å
O ×1 at 0.8791 0.4708 0.7527; neighbours 1 Li at 1.82 Å, 2 Tc at 2.09–2.12 Å, 2 Cd at 2.26 Å
O ×1 at 0.3862 0.0368 0.2517; neighbours 2 Tc at 2.01–2.03 Å, 2 Cd at 2.21–2.39 Å
O ×1 at 0.1148 0.5357 0.2545; neighbours 2 Tc at 1.98–2.00 Å, 2 Cd at 2.22–2.40 Å
Volume 231.8 Å³ per formula unit, formation energy -1.378 eV/atom